Relaxed crystal structures (calculated, ±0.07 eV per atom)

Mo3S4
Space group R-3 (No. 148), 42 atoms in the conventional cell
Cell: a = 9.150 Å, c = 10.872 Å
Mo ×18 at 0.0151 0.1766 0.3888; neighbours 5 S at 2.41–2.45 Å, 4 Mo at 2.69–2.87 Å
S ×18 at 0.7125 0.0306 0.4199; neighbours 4 Mo at 2.41–2.45 Å
S ×6 at 0.0000 0.0000 0.2181; neighbours 3 Mo at 2.42 Å
Volume 131.4 Å³ per formula unit, formation energy -5.12 eV per formula unit

K2MgCu2O4
Space group C2/m (No. 12), 18 atoms in the conventional cell
Cell: a = 9.645 Å, b = 5.589 Å, c = 5.601 Å, β = 109.60 °
K ×4 at 0.1869 0.0000 0.1276; neighbours 6 O at 2.61–2.99 Å
Mg ×2 at 0.0000 0.0000 0.5000; neighbours 4 O at 2.01 Å
Cu ×2 at 0.5000 0.0000 0.0000; neighbours 4 O at 1.97 Å
Cu ×2 at 0.5000 0.0000 0.5000; neighbours 4 O at 1.92 Å
O ×8 at 0.9801 0.2613 0.2451; neighbours 2 Cu at 1.92–1.97 Å, 1 Mg at 2.01 Å, 3 K at 2.61–2.99 Å
Volume 142.2 Å³ per formula unit, formation energy -13.06 eV per formula unit

Ce3C2Br3
Space group C222_1 (No. 20), 128 atoms in the conventional cell
Cell: a = 11.286 Å, b = 16.798 Å, c = 16.815 Å
Ce ×8 at 0.2339 0.7562 0.6262; neighbours 3 C at 2.30–2.68 Å, 4 Br at 3.07–3.13 Å
Ce ×4 at 0.0000 0.6229 0.7500; neighbours 2 C at 2.33 Å, 4 Br at 3.04–3.12 Å
Ce ×8 at 0.0339 0.6419 0.5147; neighbours 4 C at 2.56–2.73 Å, 4 Br at 3.03–3.20 Å
Ce ×8 at 0.7598 0.0148 0.6075; neighbours 3 C at 2.35–2.71 Å, 4 Br at 3.02–3.21 Å
Ce ×8 at 0.2177 0.7652 0.8945; neighbours 4 C at 2.55–2.74 Å, 4 Br at 3.04–3.26 Å
Ce ×8 at 0.9873 0.1259 0.5050; neighbours 3 C at 2.30–2.68 Å, 4 Br at 3.09–3.11 Å
Ce ×4 at 0.0000 0.8389 0.7500; neighbours 4 C at 2.60–2.80 Å, 4 Br at 3.01–3.28 Å
C ×8 at 0.2409 0.9023 0.9751; neighbours 1 C at 1.39 Å, 5 Ce at 2.35–2.73 Å
C ×8 at 0.0052 0.7199 0.6507; neighbours 1 C at 1.39 Å, 5 Ce at 2.33–2.74 Å
C ×8 at 0.0063 0.7802 0.5940; neighbours 1 C at 1.39 Å, 5 Ce at 2.30–2.80 Å
C ×8 at 0.7582 0.1576 0.5324; neighbours 1 C at 1.39 Å, 5 Ce at 2.30–2.71 Å
Br ×8 at 0.0113 0.2564 0.6333; neighbours 4 Ce at 3.03–3.13 Å
Br ×8 at 0.0224 0.9947 0.6336; neighbours 4 Ce at 3.02–3.28 Å
Br ×8 at 0.7372 0.1162 0.9967; neighbours 4 Ce at 3.04–3.11 Å
Br ×8 at 0.7689 0.1310 0.7589; neighbours 4 Ce at 3.04–3.26 Å
Br ×8 at 0.2577 0.8847 0.7579; neighbours 4 Ce at 3.01–3.15 Å
Br ×8 at 0.0056 0.5072 0.1175; neighbours 4 Ce at 3.02–3.20 Å
Volume 199.2 Å³ per formula unit, formation energy -11.55 eV per formula unit

ThUAl6
Space group P-6m2 (No. 187), 8 atoms in the conventional cell
Cell: a = 6.373 Å, c = 4.580 Å
Th ×1 at 0.6667 0.3333 0.5000; neighbours 12 Al at 3.11–3.19 Å, 6 U at 4.33 Å, 2 Th at 4.58 Å
U ×1 at 0.0000 0.0000 0.0000; neighbours 12 Al at 3.08–3.20 Å, 6 Th at 4.33 Å, 2 U at 4.58 Å
Al ×3 at 0.1868 0.8132 0.5000; neighbours 6 Al at 2.79 Å, 2 U at 3.08 Å, 2 Th at 3.19 Å
Al ×3 at 0.4754 0.5246 0.0000; neighbours 6 Al at 2.72–2.79 Å, 2 Th at 3.11 Å, 2 U at 3.20 Å
Volume 161.1 Å³ per formula unit, formation energy -2.92 eV per formula unit

Mg5Sn
Space group P-6m2 (No. 187), 6 atoms in the conventional cell
Cell: a = 3.254 Å, c = 15.194 Å
Mg ×2 at 0.0000 0.0000 0.6647; neighbours 3 Sn at 3.13 Å, 9 Mg at 3.16–3.25 Å
Mg ×2 at 0.6667 0.3333 0.8317; neighbours 12 Mg at 3.16–3.25 Å
Mg ×1 at 0.0000 0.0000 0.0000; neighbours 12 Mg at 3.17–3.25 Å
Sn ×1 at 0.6667 0.3333 0.5000; neighbours 6 Mg at 3.13 Å, 6 Sn at 3.25 Å
Volume 139.4 Å³ per formula unit, formation energy -0.08 eV per formula unit

MgYMoS4
Space group Imma (No. 74), 28 atoms in the conventional cell
Cell: a = 7.515 Å, b = 7.670 Å, c = 10.644 Å
Y ×4 at 0.0000 0.0000 0.0000; neighbours 6 S at 2.67–2.71 Å
Mg ×4 at 0.5000 0.7500 0.8753; neighbours 4 S at 2.41–2.48 Å
Mo ×4 at 0.7500 0.7500 0.2500; neighbours 6 S at 2.51–2.54 Å
S ×8 at 0.5000 0.0268 0.7542; neighbours 1 Mg at 2.48 Å, 2 Mo at 2.54 Å, 1 Y at 2.71 Å
S ×8 at 0.7527 0.2500 0.9859; neighbours 1 Mg at 2.41 Å, 1 Mo at 2.51 Å, 2 Y at 2.67 Å
Volume 153.4 Å³ per formula unit, formation energy -10.29 eV per formula unit

AlHf3N
Space group Cmcm (No. 63), 20 atoms in the conventional cell
Cell: a = 3.302 Å, b = 11.320 Å, c = 8.854 Å
Hf ×8 at 0.0000 0.3709 0.9584; neighbours 2 N at 2.24 Å, 3 Al at 2.84–2.91 Å, 5 Hf at 3.01–3.21 Å
Hf ×4 at 0.0000 0.0432 0.7500; neighbours 2 N at 2.27 Å, 3 Al at 2.84–3.35 Å, 10 Hf at 3.15–3.30 Å
Al ×4 at 0.5000 0.2472 0.7500; neighbours 9 Hf at 2.84–3.35 Å
N ×4 at 0.5000 0.5000 0.0000; neighbours 6 Hf at 2.24–2.27 Å
Volume 82.7 Å³ per formula unit, formation energy -5.19 eV per formula unit

Hf3Sb
Space group I-4 (No. 82), 32 atoms in the conventional cell
Cell: a = 11.164 Å, c = 5.628 Å
Hf ×8 at 0.4758 0.3556 0.2244; neighbours 4 Sb at 2.89–2.92 Å, 11 Hf at 3.10–4.08 Å
Hf ×8 at 0.7844 0.6856 0.5107; neighbours 3 Sb at 2.85–3.05 Å, 11 Hf at 3.03–4.08 Å
Hf ×8 at 0.1062 0.4181 0.9579; neighbours 2 Sb at 2.88–3.02 Å, 12 Hf at 3.00–3.91 Å
Sb ×8 at 0.5340 0.7094 0.7225; neighbours 9 Hf at 2.85–3.05 Å
Volume 87.7 Å³ per formula unit, formation energy -2.06 eV per formula unit


Mixtures of solids and their lowest-energy products at 0 K

3 MoS2 + 4 Y ⟶ 3 Mo + 2 Y2S3   -363 ± 10 kcal/mol
3 WS2 + 4 Pu ⟶ 3 W + 2 Pu2S3   -315 ± 30 kcal/mol
Sm2Te3 + CaTe: no products of lower energy found
P3N5 + DyN: no products of lower energy found
Na2O + Co: no products of lower energy found
HCl + Re: no products of lower energy found


Relaxed crystal structures (±0.7 kcal/mol per atom)

### SrMo6S8
Space group P-1 (No. 2), 15 atoms in the conventional cell
Cell: a = 6.494 Å, b = 6.835 Å, c = 7.596 Å, α = 76.35 °, β = 66.82 °, γ = 77.57 °
Sr ×1 at 0.0000 0.0000 0.0000; neighbours 6 S at 2.85–2.91 Å
Mo ×2 at 0.5478 0.6972 0.0315; neighbours 4 S at 2.29–2.48 Å, 1 Mo at 2.68 Å
Mo ×2 at 0.4124 0.6787 0.4164; neighbours 4 S at 2.30–2.42 Å, 3 Mo at 2.68–2.80 Å
Mo ×2 at 0.1298 0.5367 0.7934; neighbours 4 S at 2.31–2.46 Å, 1 Mo at 2.80 Å
S ×2 at 0.5149 0.9869 0.1891; neighbours 3 Mo at 2.42–2.48 Å, 1 Sr at 2.91 Å
S ×2 at 0.7372 0.6354 0.4827; neighbours 3 Mo at 2.30–2.41 Å
S ×2 at 0.8593 0.1297 0.3647; neighbours 2 Mo at 2.31 Å, 1 Sr at 2.85 Å
S ×2 at 0.2129 0.5876 0.0669; neighbours 4 Mo at 2.29–2.46 Å, 1 Sr at 2.88 Å
Volume 298.3 Å³ per formula unit, formation energy −194 kcal/mol

### Ta4MoS8
Space group P-3m1 (No. 164), 13 atoms in the conventional cell
Cell: a = 3.289 Å, c = 24.438 Å
Ta ×2 at 0.0000 0.0000 0.3692; neighbours 6 S at 2.46–2.48 Å
Ta ×2 at 0.0000 0.0000 0.8771; neighbours 6 S at 2.46 Å
Mo ×1 at 0.0000 0.0000 0.5000; neighbours 6 S at 2.48 Å
S ×2 at 0.3333 0.6667 0.4346; neighbours 3 Mo at 2.48 Å, 3 Ta at 2.48 Å
S ×2 at 0.3333 0.6667 0.9411; neighbours 3 Ta at 2.46 Å
S ×2 at 0.6667 0.3333 0.6947; neighbours 3 Ta at 2.46 Å
S ×2 at 0.6667 0.3333 0.1870; neighbours 3 Ta at 2.46 Å
Volume 228.9 Å³ per formula unit, formation energy −324 kcal/mol

### TaMoS4
Space group Cm (No. 8), 12 atoms in the conventional cell
Cell: a = 12.120 Å, b = 3.240 Å, c = 5.618 Å, β = 98.96 °
Ta ×2 at 0.2500 0.0000 0.0871; neighbours 6 S at 2.44–2.45 Å
Mo ×2 at 0.2499 0.5000 0.5809; neighbours 6 S at 2.42 Å
S ×2 at 0.1193 0.5000 0.2090; neighbours 1 Mo at 2.42 Å, 2 Ta at 2.44 Å
S ×2 at 0.1219 0.0000 0.7033; neighbours 2 Mo at 2.42 Å, 1 Ta at 2.45 Å
S ×2 at 0.3781 0.0000 0.7892; neighbours 2 Mo at 2.42 Å, 1 Ta at 2.45 Å
S ×2 at 0.3808 0.5000 0.2971; neighbours 1 Mo at 2.42 Å, 2 Ta at 2.44 Å
Volume 109.0 Å³ per formula unit, formation energy −146 kcal/mol

### MoTeS
Space group P-3m1 (No. 164), 12 atoms in the conventional cell
Cell: a = 3.320 Å, c = 36.628 Å
Te ×2 at 0.3333 0.6667 0.9533; neighbours 3 Mo at 2.68 Å
Te ×2 at 0.6667 0.3333 0.1493; neighbours 3 Mo at 2.68 Å
Mo ×2 at 0.3333 0.6667 0.7227; neighbours 6 S at 2.44 Å
Mo ×2 at 0.3333 0.6667 0.0980; neighbours 6 Te at 2.68 Å, 6 Mo at 3.32 Å
S ×2 at 0.3333 0.6667 0.3185; neighbours 3 Mo at 2.44 Å
S ×2 at 0.6667 0.3333 0.7640; neighbours 3 Mo at 2.44 Å
Volume 87.4 Å³ per formula unit, formation energy −38 kcal/mol
Same arrangement of atoms: WTeS, WTeSe, MoTeSe

### Mo2TeS3
Space group P3m1 (No. 156), 12 atoms in the conventional cell
Cell: a = 3.232 Å, c = 34.825 Å
Te ×1 at 0.6667 0.3333 0.4118; neighbours 3 Mo at 2.67 Å, 6 Te at 3.23 Å
Te ×1 at 0.6667 0.3333 0.5218; neighbours 3 Mo at 2.67 Å, 6 Te at 3.23 Å
Mo ×1 at 0.3333 0.6667 0.1020; neighbours 6 S at 2.42 Å
Mo ×1 at 0.3333 0.6667 0.4668; neighbours 6 Te at 2.67 Å, 6 Mo at 3.23 Å
Mo ×1 at 0.6667 0.3333 0.2760; neighbours 6 S at 2.42 Å
Mo ×1 at 0.6667 0.3333 0.6581; neighbours 6 S at 2.42 Å
S ×1 at 0.3333 0.6667 0.3201; neighbours 3 Mo at 2.42 Å
S ×1 at 0.3333 0.6667 0.7022; neighbours 3 Mo at 2.42 Å
S ×1 at 0.6667 0.3333 0.0579; neighbours 3 Mo at 2.42 Å
S ×1 at 0.6667 0.3333 0.1462; neighbours 3 Mo at 2.42 Å
S ×1 at 0.3333 0.6667 0.2319; neighbours 3 Mo at 2.42 Å
S ×1 at 0.3333 0.6667 0.6139; neighbours 3 Mo at 2.42 Å
Volume 157.5 Å³ per formula unit, formation energy −100 kcal/mol

### Mo3Te4S2
Space group P-6m2 (No. 187), 9 atoms in the conventional cell
Cell: a = 3.385 Å, c = 28.814 Å
Te ×2 at 0.3333 0.6667 0.2104; neighbours 3 Mo at 2.69 Å
Te ×2 at 0.3333 0.6667 0.6611; neighbours 3 Mo at 2.69 Å
Mo ×2 at 0.0000 0.0000 0.2746; neighbours 6 Te at 2.69 Å, 6 Mo at 3.38 Å
Mo ×1 at 0.3333 0.6667 0.5000; neighbours 6 S at 2.46 Å
S ×2 at 0.0000 0.0000 0.5518; neighbours 3 Mo at 2.46 Å
Volume 285.9 Å³ per formula unit, formation energy −92 kcal/mol


Mixtures of solids and their lowest-energy products at 0 K

3 MoS2 + 4 Lu -> 3 Mo + 2 Lu2S3   -340 ± 10 kcal/mol
3 Ag2Te + 2 Er -> 6 Ag + Er2Te3   -167 ± 10 kcal/mol
CeI3 + NaI: no products of lower energy found
Y2Te3 + Cs2Te: no products of lower energy found
EuSe + Al: no products of lower energy found
SnF4 + TlF3 -> TlSnF7   -8 ± 1.5 kcal/mol